# Average voltages against K, lowest structures at 0 K (calculated, from a machine-learned potential, ±0.13 V)

| composition without K | step | K per unit of it | voltage against K metal (V) |
| --- | --- | --- | --- |
| Co2O5 | K4Co2O5 to K6Co2O5 | 4 to 6 | 1.29 |


# Polymorphs of KCo2O4 (±7 meV/atom)

1) Pmmn, 84.6 Å³ per formula unit, energy above the lowest 0 meV/atom; a = 5.617 Å, b = 12.366 Å, c = 4.870 Å; origin choice 2
   K (0.750, 0.750, 0.960): 6 O at 2.58–2.73 Å
   K (0.750, 0.250, 0.639): 6 O at 2.60–2.72 Å
   Co (0.750, 0.002, 0.000): 6 O at 1.87–1.89 Å
   Co (0.500, 0.000, 0.500): 6 O at 1.87–1.89 Å
   O (0.750, 0.576, 0.666): 3 Co at 1.87–1.89 Å, 1 K at 2.58 Å
   O (0.750, 0.422, 0.332): 3 Co at 1.87–1.89 Å, 1 K at 2.60 Å
   O (0.502, 0.579, 0.166): 3 Co at 1.89 Å, 2 K at 2.72 Å

2) P-6m2, 74.4 Å³ per formula unit, energy above the lowest 240 meV/atom; a = 2.882 Å, c = 10.340 Å
   K (0.667, 0.333, 0.500): 6 O at 2.56 Å
   Co (0.333, 0.667, 0.786): 6 O at 1.87–1.95 Å
   O (0.000, 0.000, 0.688): 3 Co at 1.95 Å, 3 K at 2.56 Å
   O (0.667, 0.333, 0.869): 3 Co at 1.87 Å


# Polymorphs of K3Co (±3 kJ/mol)

a) P6_3/m, 195.7 Å³ per formula unit, relative energy 0.0 kJ/mol; a = 9.057 Å, c = 5.510 Å
   K (0.379, 0.294, 0.750): 3 Co at 3.60–3.68 Å, 8 K at 4.16–4.26 Å
   Co (0.667, 0.333, 0.250): 9 K at 3.60–3.68 Å

b) Pm, 205.8 Å³ per formula unit, relative energy 2.9 kJ/mol; a = 7.788 Å, b = 4.704 Å, c = 11.235 Å, β = 90.7 °
   K (0.967, 0.500, 0.528): 1 Co at 3.76 Å, 12 K at 4.37–4.75 Å
   K (0.460, 0.500, 0.972): 1 Co at 3.74 Å, 12 K at 4.36–4.74 Å
   K (0.176, 0.000, 0.236): 4 Co at 3.48 Å, 10 K at 3.90–4.83 Å
   K (0.677, 0.000, 0.264): 4 Co at 3.47–3.49 Å, 10 K at 3.90–4.84 Å
   K (0.948, 0.000, 0.878): 2 Co at 3.46 Å, 12 K at 4.38–4.92 Å
   K (0.456, 0.000, 0.622): 2 Co at 3.45 Å, 12 K at 4.39–4.92 Å
   Co (0.905, 0.500, 0.102): 7 K at 3.46–3.74 Å
   Co (0.410, 0.500, 0.399): 7 K at 3.45–3.76 Å

c) I4/mmm, 179.5 Å³ per formula unit, relative energy 23.8 kJ/mol; a = 6.009 Å, c = 9.941 Å
   K (0.500, 0.000, 0.750): 10 K at 3.90–4.97 Å, 4 Co at 3.90 Å
   K (0.000, 0.000, 0.500): 8 K at 3.90 Å, 4 Co at 4.25 Å
   Co (0.500, 0.500, 0.500): 12 K at 3.90–4.25 Å


# Polymorphs of K2CuF4 (±1.1 kcal/mol)

a) I4_1/acd, 106.7 Å³ per formula unit, relative energy 0.0 kcal/mol
   K: 9 F at 2.58–2.91 Å
   Cu: 6 F at 1.89–2.21 Å
   F: 2 Cu at 1.89–2.21 Å, 4 K at 2.74 Å
   F: 1 Cu at 1.94 Å, 5 K at 2.58–2.91 Å
b) Cmmm, 100.5 Å³ per formula unit, relative energy 8.3 kcal/mol
   K: 10 F at 2.61–2.94 Å
   Cu: 6 F at 1.90–2.24 Å
   F: 2 Cu at 2.24 Å, 4 K at 2.61 Å
   F: 2 Cu at 1.90 Å, 4 K at 2.87 Å
   F: 1 Cu at 1.92 Å, 6 K at 2.91–2.94 Å
c) I4/mmm, 105.9 Å³ per formula unit, relative energy 2.1 kcal/mol
   K: 9 F at 2.59–2.91 Å
   Cu: 6 F at 1.91–2.06 Å
   F: 1 Cu at 1.91 Å, 5 K at 2.59–2.91 Å
   F: 2 Cu at 2.06 Å, 4 K at 2.71 Å
d) Cmce, 106.7 Å³ per formula unit, relative energy 0.0 kcal/mol
   K: 9 F at 2.59–2.91 Å
   Cu: 6 F at 1.89–2.21 Å
   F: 2 Cu at 1.89–2.21 Å, 4 K at 2.74 Å
   F: 1 Cu at 1.94 Å, 5 K at 2.59–2.91 Å


# Polymorphs of K2MgCu2O4 (±6 kJ/mol)

1) C2/m, 142.2 Å³ per formula unit, energy above the lowest 0.0 kJ/mol
   K: 6 O at 2.61–2.99 Å
   Mg: 4 O at 2.01 Å
   Cu: 4 O at 1.97 Å
   Cu: 4 O at 1.92 Å
   O: 2 Cu at 1.92–1.97 Å, 1 Mg at 2.01 Å, 3 K at 2.61–2.99 Å
2) C2/m, 136.1 Å³ per formula unit, energy above the lowest 129.1 kJ/mol
   K: 6 O at 2.66–2.89 Å
   Mg: 4 O at 2.09 Å
   Cu: 3 O at 1.78–1.91 Å, 1 Cu at 2.43 Å
   O: 1 Cu at 1.86 Å, 2 Mg at 2.09 Å, 3 K at 2.80–2.89 Å
   O: 2 Cu at 1.78–1.91 Å, 3 K at 2.66–2.71 Å


# Crystal structures (±0.05 eV/atom)

### KCuF3
Space group I4/mcm (No. 140), 20 atoms in the conventional cell
Cell: a = 6.913 Å, c = 7.580 Å
K ×4 at 0.5000 0.5000 0.0000; neighbours 4 F at 2.51 Å
Cu ×4 at 0.0000 0.5000 0.5000; neighbours 4 F at 1.86–1.90 Å
F ×4 at 0.5000 0.0000 0.2500; neighbours 2 Cu at 1.90 Å
F ×8 at 0.1900 0.6900 0.0000; neighbours 1 Cu at 1.86 Å, 2 K at 2.51 Å
Volume 90.6 Å³ per formula unit, formation energy -2.197 eV/atom

---

### Pb3Cr2N4
Space group C2/c (No. 15), 36 atoms in the conventional cell
Cell: a = 11.601 Å, b = 8.916 Å, c = 5.938 Å, β = 100.03 °
Cr ×8 at 0.2681 0.8888 0.0198; neighbours 4 N at 1.79–1.86 Å, 1 Cr at 2.51 Å
Pb ×8 at 0.5733 0.3471 0.5319; neighbours 3 N at 2.47–2.87 Å
Pb ×4 at 0.5000 0.0511 0.2500; neighbours 2 N at 2.69 Å
N ×8 at 0.6335 0.2772 0.9372; neighbours 2 Cr at 1.84 Å, 2 Pb at 2.47–2.52 Å
N ×8 at 0.2739 0.9978 0.2741; neighbours 2 Cr at 1.79 Å, 2 Pb at 2.69–2.87 Å
Volume 151.2 Å³ per formula unit, formation energy 0.236 eV/atom

---

### HoPt4In
Space group F-43m (No. 216), 24 atoms in the conventional cell
Cell: a = 7.510 Å
Ho ×4 at 0.0000 0.0000 0.0000; neighbours 12 Pt at 3.11 Å, 4 In at 3.25 Å
In ×4 at 0.2500 0.7500 0.2500; neighbours 12 Pt at 3.11 Å, 4 Ho at 3.25 Å
Pt ×16 at 0.8753 0.8753 0.3753; neighbours 6 Pt at 2.65 Å, 3 In at 3.11 Å, 3 Ho at 3.11 Å
Volume 105.9 Å³ per formula unit, formation energy -0.815 eV/atom
Same arrangement of atoms: SmErMn4, CePrAl4, Be4MnAl, CaSmAl4

---

### CoCu2B2O6
Space group P2_1/c (No. 14), 44 atoms in the conventional cell
Cell: a = 3.202 Å, b = 14.804 Å, c = 9.098 Å, β = 93.06 °
Co ×4 at 0.3203 0.1364 0.6237; neighbours 6 O at 2.04–2.22 Å
Cu ×4 at 0.8161 0.4568 0.3629; neighbours 4 O at 1.91–1.96 Å
Cu ×4 at 0.1674 0.7415 0.1225; neighbours 5 O at 1.86–2.33 Å
B ×4 at 0.3136 0.3474 0.5947; neighbours 3 O at 1.35–1.41 Å
B ×4 at 0.3658 0.9194 0.6659; neighbours 3 O at 1.33–1.44 Å
O ×4 at 0.2751 0.2664 0.5265; neighbours 1 B at 1.35 Å, 2 Cu at 1.94–2.33 Å, 1 Co at 2.12 Å
O ×4 at 0.1924 0.6166 0.0386; neighbours 1 B at 1.37 Å, 1 Cu at 2.00 Å, 2 Co at 2.17–2.22 Å
O ×4 at 0.5898 0.9947 0.2935; neighbours 1 B at 1.33 Å, 1 Cu at 1.96 Å, 1 Co at 2.10 Å
O ×4 at 0.1616 0.6552 0.7394; neighbours 2 Cu at 1.86–1.91 Å, 2 Co at 2.04 Å
O ×4 at 0.1817 0.4268 0.5360; neighbours 1 B at 1.35 Å, 2 Cu at 1.95 Å
O ×4 at 0.5057 0.1534 0.2377; neighbours 2 B at 1.41–1.44 Å, 1 Cu at 2.07 Å
Volume 107.7 Å³ per formula unit, formation energy -1.775 eV/atom

---

### TiO2
Space group Pnma (No. 62), 12 atoms in the conventional cell
Cell: a = 9.340 Å, b = 2.951 Å, c = 4.827 Å
Ti ×4 at 0.6354 0.7500 0.0902; neighbours 6 O at 1.87–2.08 Å
O ×4 at 0.4765 0.7500 0.7885; neighbours 3 Ti at 1.90–2.08 Å
O ×4 at 0.2639 0.7500 0.1135; neighbours 3 Ti at 1.87–2.01 Å
Volume 33.3 Å³ per formula unit, formation energy -3.219 eV/atom

---

### Dy4Co3B6
Space group R-3m (No. 166), 39 atoms in the conventional cell
Cell: a = 5.281 Å, c = 21.879 Å
Dy ×6 at 0.0000 0.0000 0.7446; neighbours 6 B at 2.62 Å, 7 Dy at 3.05–4.57 Å, 7 Co at 3.14–3.49 Å
Dy ×6 at 0.6667 0.3333 0.9228; neighbours 6 B at 2.63 Å, 8 Dy at 3.05–4.55 Å, 6 Co at 3.14–3.49 Å
Co ×3 at 0.3333 0.6667 0.6667; neighbours 2 Co at 2.44 Å, 12 Dy at 3.49 Å
Co ×6 at 0.0000 0.0000 0.8884; neighbours 6 B at 2.14 Å, 1 Co at 2.44 Å, 7 Dy at 3.14 Å
B ×18 at 0.9985 0.3333 0.8333; neighbours 3 B at 1.75–1.78 Å, 2 Co at 2.14 Å, 4 Dy at 2.62 Å
Volume 176.1 Å³ per formula unit, formation energy -0.423 eV/atom
Same arrangement of atoms: Pr4Co3B6, Ce4Fe3B6, Pr4Fe3B6, Sm4Fe3B6


# K2ZCuN6O12 (Fmmm), Z = Ca, Sr and Ba (±0.03 eV/atom)

- K2CaCuN6O12: a 10.164 Å, b 10.184 Å, c 10.625 Å, volume per formula unit 274.9 Å³, Z–O distance 2.57 Å, formation energy from the elements -0.842 eV/atom
- K2SrCuN6O12: a 10.322 Å, b 10.354 Å, c 10.823 Å, volume per formula unit 289.2 Å³, Z–O distance 2.68 Å, formation energy from the elements -0.849 eV/atom
- K2BaCuN6O12: a 10.575 Å, b 10.619 Å, c 11.097 Å, volume per formula unit 311.5 Å³, Z–O distance 2.82 Å, formation energy from the elements -0.834 eV/atom


# Polymorphs of KCuPO4 (±7 meV/atom)

A) P2_1, 97.4 Å³ per formula unit, relative energy 5 meV/atom
   K: 7 to 8 O at 2.64–3.27 Å
   Cu: 4 to 5 O at 1.90–2.17 Å
   P: 4 O at 1.51–1.59 Å
   O: 1 P at 1.51–1.59 Å, 1 to 2 Cu at 1.90–2.17 Å, 1 to 2 K at 2.64–3.27 Å

B) Pbca, 100.1 Å³ per formula unit, relative energy 0 meV/atom
   K: 7 O at 2.61–3.25 Å
   Cu: 4 O at 1.92–1.97 Å
   P: 4 O at 1.50–1.59 Å
   O: 1 P at 1.50–1.59 Å, 0 to 2 Cu at 1.92–1.97 Å, 1 to 3 K at 2.61–3.25 Å